## Crystal structures (computed, from a machine-learned potential, ±0.05 eV/atom)

MoW3S8
Space group P3m1 (No. 156), 12 atoms in the conventional cell
Cell: a = 3.149 Å, c = 33.166 Å
Mo ×1 at 0.3333 0.6667 0.0970; neighbours 6 S at 2.40 Å
W ×1 at 0.3333 0.6667 0.4687; neighbours 6 S at 2.40 Å
W ×1 at 0.6667 0.3333 0.2825; neighbours 6 S at 2.40 Å
W ×1 at 0.6667 0.3333 0.6548; neighbours 6 S at 2.40 Å
S ×1 at 0.3333 0.6667 0.3298; neighbours 3 W at 2.40 Å
S ×1 at 0.3333 0.6667 0.7021; neighbours 3 W at 2.40 Å
S ×1 at 0.6667 0.3333 0.0499; neighbours 3 Mo at 2.40 Å
S ×1 at 0.6667 0.3333 0.4213; neighbours 3 W at 2.40 Å
S ×1 at 0.6667 0.3333 0.1441; neighbours 3 Mo at 2.40 Å
S ×1 at 0.6667 0.3333 0.5160; neighbours 3 W at 2.40 Å
S ×1 at 0.3333 0.6667 0.2352; neighbours 3 W at 2.40 Å
S ×1 at 0.3333 0.6667 0.6075; neighbours 3 W at 2.40 Å
Volume 284.8 Å³ per formula unit, formation energy -0.893 eV/atom

Ba2TbV3O11
Space group P2_1/c (No. 14), 68 atoms in the conventional cell
Cell: a = 12.276 Å, b = 7.675 Å, c = 11.028 Å, β = 103.59 °
Ba ×4 at 0.2254 0.7250 0.0552; neighbours 12 O at 2.70–3.37 Å
Ba ×4 at 0.4464 0.2552 0.1103; neighbours 11 O at 2.76–3.07 Å
Tb ×4 at 0.0067 0.4944 0.2873; neighbours 8 O at 2.24–2.95 Å
V ×4 at 0.0937 0.2484 0.0222; neighbours 4 O at 1.66–1.76 Å
V ×4 at 0.3188 0.4833 0.3276; neighbours 4 O at 1.66–1.80 Å
V ×4 at 0.3125 0.0203 0.3260; neighbours 4 O at 1.66–1.80 Å
O ×4 at 0.1843 0.5581 0.2823; neighbours 1 V at 1.71 Å, 1 Tb at 2.25 Å, 2 Ba at 2.96–3.37 Å
O ×4 at 0.8237 0.4521 0.2026; neighbours 1 V at 1.71 Å, 1 Tb at 2.24 Å, 2 Ba at 3.08–3.36 Å
O ×4 at 0.3387 0.2513 0.3345; neighbours 2 V at 1.80 Å, 2 Ba at 3.02–3.07 Å
O ×4 at 0.6212 0.0598 0.0315; neighbours 1 V at 1.66 Å, 3 Ba at 2.84–2.91 Å
O ×4 at 0.6082 0.0624 0.2708; neighbours 1 V at 1.67 Å, 3 Ba at 2.75–2.85 Å
O ×4 at 0.0090 0.2047 0.3755; neighbours 1 V at 1.74 Å, 2 Tb at 2.39–2.42 Å, 1 Ba at 3.15 Å
O ×4 at 0.1129 0.0298 0.0114; neighbours 1 V at 1.70 Å, 2 Tb at 2.51–2.95 Å, 1 Ba at 2.70 Å
O ×4 at 0.2142 0.3567 0.0531; neighbours 1 V at 1.66 Å, 2 Ba at 2.83–2.88 Å
O ×4 at 0.0162 0.2783 0.1359; neighbours 1 V at 1.76 Å, 2 Tb at 2.38 Å, 1 Ba at 3.21 Å
O ×4 at 0.6284 0.4433 0.2840; neighbours 1 V at 1.66 Å, 3 Ba at 2.77–2.95 Å
O ×4 at 0.6157 0.4365 0.0388; neighbours 1 V at 1.67 Å, 3 Ba at 2.71–2.88 Å
Volume 252.5 Å³ per formula unit, formation energy -3.047 eV/atom

Fe2OF3
Space group Pmn2_1 (No. 31), 12 atoms in the conventional cell
Cell: a = 3.080 Å, b = 9.385 Å, c = 4.706 Å
Fe ×2 at 0.0000 0.1389 0.5336; neighbours 2 O at 1.87 Å, 4 F at 1.97–2.15 Å
Fe ×2 at 0.0000 0.6310 0.4789; neighbours 1 O at 1.95 Å, 5 F at 2.01–2.09 Å
O ×2 at 0.5000 0.2190 0.6936; neighbours 3 Fe at 1.87–1.95 Å
F ×2 at 0.5000 0.7331 0.7009; neighbours 3 Fe at 1.97–2.09 Å
F ×2 at 0.0000 0.9721 0.8039; neighbours 3 Fe at 2.02–2.15 Å
F ×2 at 0.0000 0.4837 0.7891; neighbours 3 Fe at 2.01–2.08 Å
Volume 68.0 Å³ per formula unit, formation energy -2.262 eV/atom

LiCoF4
Space group P2_1/c (No. 14), 12 atoms in the conventional cell
Cell: a = 5.396 Å, b = 4.643 Å, c = 5.531 Å, β = 114.53 °
Li ×2 at 0.0000 0.5000 0.5000; neighbours 6 F at 1.98–2.05 Å
Co ×2 at 0.5000 0.0000 0.5000; neighbours 6 F at 1.81–1.96 Å
F ×4 at 0.6455 0.2047 0.8412; neighbours 2 Co at 1.96 Å, 1 Li at 1.98 Å
F ×4 at 0.1743 0.1837 0.3708; neighbours 1 Co at 1.81 Å, 2 Li at 2.03–2.05 Å
Volume 63.0 Å³ per formula unit, formation energy -2.463 eV/atom

La3Ni7P5
Space group Pm (No. 6), 60 atoms in the conventional cell
Cell: a = 16.634 Å, b = 3.938 Å, c = 16.655 Å, β = 119.87 °
La ×1 at 0.6498 0.5000 0.8826; neighbours 8 P at 2.96–3.63 Å, 9 Ni at 3.05–3.13 Å, 4 La at 3.94–4.05 Å
La ×1 at 0.2339 0.5000 0.3513; neighbours 8 P at 2.97–3.63 Å, 9 Ni at 3.05–3.12 Å, 4 La at 3.94–4.05 Å
La ×1 at 0.1184 0.5000 0.7642; neighbours 8 P at 3.00–3.74 Å, 10 Ni at 3.02–3.18 Å, 4 La at 3.94–4.00 Å
La ×1 at 0.3513 0.0000 0.1189; neighbours 8 P at 3.00–3.65 Å, 10 Ni at 3.03–3.14 Å, 4 La at 3.94–4.03 Å
La ×1 at 0.7663 0.0000 0.6496; neighbours 8 P at 3.04–3.69 Å, 10 Ni at 3.06–3.12 Å, 4 La at 3.94–4.04 Å
La ×1 at 0.8824 0.0000 0.2322; neighbours 10 Ni at 2.99–3.14 Å, 8 P at 3.04–3.66 Å, 4 La at 3.94–4.05 Å
La ×1 at 0.4428 0.5000 0.6178; neighbours 7 P at 3.02–3.60 Å, 8 Ni at 3.04–3.15 Å, 6 La at 3.94–4.05 Å
La ×1 at 0.1754 0.5000 0.5576; neighbours 7 P at 3.01–3.62 Å, 8 Ni at 3.04–3.16 Å, 6 La at 3.94–4.05 Å
La ×1 at 0.3829 0.5000 0.8250; neighbours 7 P at 3.02–3.61 Å, 8 Ni at 3.05–3.15 Å, 6 La at 3.94–4.05 Å
La ×1 at 0.5585 0.0000 0.3834; neighbours 7 P at 3.04–3.61 Å, 8 Ni at 3.05–3.10 Å, 6 La at 3.94–4.05 Å
La ×1 at 0.8249 0.0000 0.4414; neighbours 7 P at 3.03–3.60 Å, 8 Ni at 3.04–3.13 Å, 6 La at 3.94–4.05 Å
La ×1 at 0.6166 0.0000 0.1746; neighbours 7 P at 3.03–3.61 Å, 8 Ni at 3.04–3.10 Å, 6 La at 3.94–4.05 Å
Ni ×1 at 0.5637 0.5000 0.0120; neighbours 4 P at 2.31–2.37 Å, 4 Ni at 2.78–2.83 Å, 4 La at 3.07–3.13 Å
Ni ×1 at 0.4485 0.5000 0.4364; neighbours 4 P at 2.31–2.37 Å, 4 Ni at 2.78–2.82 Å, 4 La at 3.07–3.12 Å
Ni ×1 at 0.9871 0.5000 0.5516; neighbours 4 P at 2.31–2.37 Å, 4 Ni at 2.80–2.84 Å, 4 La at 3.08–3.10 Å
Ni ×1 at 0.4353 0.0000 0.9876; neighbours 4 P at 2.31–2.36 Å, 4 Ni at 2.78–2.85 Å, 4 La at 3.07–3.13 Å
Ni ×1 at 0.5518 0.0000 0.5642; neighbours 4 P at 2.31–2.36 Å, 4 Ni at 2.78–2.88 Å, 4 La at 3.07–3.11 Å
Ni ×1 at 0.0125 0.0000 0.4464; neighbours 4 P at 2.31–2.36 Å, 4 Ni at 2.80–2.85 Å, 4 La at 3.08–3.12 Å
Ni ×1 at 0.8328 0.5000 0.0673; neighbours 4 P at 2.32–2.43 Å, 4 Ni at 2.60–2.86 Å, 3 La at 3.07–3.14 Å
Ni ×1 at 0.2353 0.5000 0.1684; neighbours 4 P at 2.27–2.43 Å, 4 Ni at 2.65–2.86 Å, 3 La at 3.06–3.14 Å
Ni ×1 at 0.9257 0.5000 0.7539; neighbours 4 P at 2.31–2.39 Å, 5 Ni at 2.43–2.76 Å, 3 La at 3.06–3.12 Å
Ni ×1 at 0.1709 0.0000 0.9247; neighbours 4 P at 2.28–2.40 Å, 5 Ni at 2.43–2.75 Å, 3 La at 3.08–3.13 Å
Ni ×1 at 0.7543 0.0000 0.8272; neighbours 4 P at 2.30–2.36 Å, 3 Ni at 2.44–2.72 Å, 3 La at 3.06 Å
Ni ×1 at 0.0753 0.0000 0.2483; neighbours 4 P at 2.28–2.37 Å, 3 Ni at 2.41–2.71 Å, 3 La at 3.05–3.08 Å
Ni ×1 at 0.7741 0.5000 0.2816; neighbours 3 P at 2.31–2.34 Å, 6 La at 3.04–3.07 Å
Ni ×1 at 0.5075 0.5000 0.2256; neighbours 3 P at 2.31–2.34 Å, 6 La at 3.03–3.07 Å
Ni ×1 at 0.7171 0.5000 0.4912; neighbours 3 P at 2.31–2.34 Å, 6 La at 3.04–3.06 Å
Ni ×1 at 0.2255 0.0000 0.7165; neighbours 3 P at 2.31 Å, 6 La at 3.02–3.06 Å
Ni ×1 at 0.4922 0.0000 0.7749; neighbours 3 P at 2.30–2.34 Å, 6 La at 3.04–3.06 Å
Ni ×1 at 0.2835 0.0000 0.5088; neighbours 3 P at 2.29–2.33 Å, 6 La at 3.04–3.07 Å
Ni ×1 at 0.6597 0.5000 0.7030; neighbours 4 P at 2.32–2.41 Å, 4 Ni at 2.72–2.88 Å, 4 La at 3.06–3.15 Å
Ni ×1 at 0.0429 0.5000 0.3406; neighbours 4 P at 2.34–2.39 Å, 4 Ni at 2.71–2.85 Å, 4 La at 3.08–3.16 Å
Ni ×1 at 0.2990 0.5000 0.9576; neighbours 4 P at 2.33–2.38 Å, 4 Ni at 2.75–2.85 Å, 4 La at 3.09–3.15 Å
Ni ×1 at 0.3465 0.0000 0.3030; neighbours 4 P at 2.30–2.36 Å, 4 Ni at 2.82–2.86 Å, 4 La at 3.09–3.11 Å
Ni ×1 at 0.9569 0.0000 0.6564; neighbours 4 P at 2.33–2.38 Å, 4 Ni at 2.76–2.84 Å, 4 La at 3.08–3.13 Å
Ni ×1 at 0.6982 0.0000 0.0433; neighbours 4 P at 2.30–2.36 Å, 4 Ni at 2.83–2.86 Å, 4 La at 3.09–3.11 Å
Ni ×1 at 0.0523 0.5000 0.9134; neighbours 3 P at 2.16–2.42 Å, 7 Ni at 2.43–2.83 Å, 1 La at 3.18 Å
Ni ×1 at 0.1404 0.0000 0.0529; neighbours 3 P at 2.19–2.39 Å, 5 Ni at 2.43–2.83 Å, 1 La at 3.11 Å
Ni ×1 at 0.9142 0.0000 0.8600; neighbours 3 P at 2.16–2.39 Å, 5 Ni at 2.44–2.81 Å, 1 La at 3.12 Å
Ni ×1 at 0.9451 0.0000 0.0926; neighbours 3 P at 2.18–2.34 Å, 3 Ni at 2.41–2.60 Å, 1 La at 2.99 Å
P ×1 at 0.6663 0.5000 0.3327; neighbours 3 Ni at 2.34 Å, 6 La at 3.05 Å
P ×1 at 0.3338 0.0000 0.6669; neighbours 3 Ni at 2.33 Å, 6 La at 3.05 Å
P ×1 at 0.9303 0.5000 0.3898; neighbours 5 Ni at 2.31–2.39 Å, 5 La at 3.03–3.62 Å
P ×1 at 0.4597 0.5000 0.0695; neighbours 5 Ni at 2.31–2.38 Å, 5 La at 3.03–3.61 Å
P ×1 at 0.6098 0.5000 0.5403; neighbours 5 Ni at 2.31–2.41 Å, 5 La at 3.04–3.60 Å
P ×1 at 0.0692 0.0000 0.6076; neighbours 5 Ni at 2.31–2.38 Å, 5 La at 3.03–3.60 Å
P ×1 at 0.5397 0.0000 0.9303; neighbours 5 Ni at 2.30–2.36 Å, 5 La at 3.03–3.61 Å
P ×1 at 0.3911 0.0000 0.4610; neighbours 5 Ni at 2.29–2.35 Å, 5 La at 3.03–3.61 Å
P ×1 at 0.9885 0.5000 0.1801; neighbours 6 Ni at 2.32–2.37 Å, 3 La at 3.04–3.63 Å
P ×1 at 0.1974 0.5000 0.0172; neighbours 7 Ni at 2.16–2.40 Å, 3 La at 3.00–3.74 Å
P ×1 at 0.8211 0.5000 0.8085; neighbours 6 Ni at 2.33–2.39 Å, 3 La at 3.05–3.63 Å
P ×1 at 0.0172 0.0000 0.8172; neighbours 7 Ni at 2.16–2.42 Å, 3 La at 3.00–3.69 Å
P ×1 at 0.8003 0.0000 0.9835; neighbours 5 Ni at 2.18–2.36 Å, 3 La at 2.96–3.66 Å
P ×1 at 0.1845 0.0000 0.2007; neighbours 5 Ni at 2.19–2.36 Å, 3 La at 2.97–3.65 Å
P ×1 at 0.7237 0.5000 0.1242; neighbours 5 Ni at 2.30–2.43 Å, 5 La at 3.04–3.57 Å
P ×1 at 0.4012 0.5000 0.2769; neighbours 5 Ni at 2.30–2.43 Å, 5 La at 3.04–3.57 Å
P ×1 at 0.8736 0.5000 0.5971; neighbours 5 Ni at 2.31–2.36 Å, 5 La at 3.03–3.61 Å
P ×1 at 0.2764 0.0000 0.8738; neighbours 5 Ni at 2.30–2.36 Å, 5 La at 3.02–3.63 Å
P ×1 at 0.5979 0.0000 0.7232; neighbours 5 Ni at 2.30–2.36 Å, 5 La at 3.02–3.57 Å
P ×1 at 0.1267 0.0000 0.4032; neighbours 5 Ni at 2.28–2.34 Å, 5 La at 3.01–3.62 Å
Volume 236.5 Å³ per formula unit, formation energy -0.976 eV/atom

Li5V3P8O29
Space group P1 (No. 1), 90 atoms in the conventional cell
Cell: a = 9.542 Å, b = 9.572 Å, c = 14.044 Å, α = 91.07 °, β = 90.94 °, γ = 119.76 °
Li: neighbours 3 to 5 O at 1.82–2.30 Å
V: neighbours 6 O at 1.74–2.01 Å
P: neighbours 4 O at 1.46–1.62 Å
O: neighbours 1 to 2 P at 1.46–1.62 Å, 0 to 3 Li at 1.82–2.30 Å, 0 to 1 V at 1.74–2.01 Å
Volume 556.5 Å³ per formula unit, formation energy -2.476 eV/atom

ZnVF4
Space group P-1 (No. 2), 12 atoms in the conventional cell
Cell: a = 5.080 Å, b = 5.375 Å, c = 5.754 Å, α = 71.71 °, β = 76.80 °, γ = 87.29 °
V ×1 at 0.5000 0.0000 0.0000; neighbours 6 F at 2.04–2.09 Å
V ×1 at 0.0000 0.5000 0.0000; neighbours 6 F at 2.08–2.11 Å
Zn ×2 at 0.3747 0.3039 0.4051; neighbours 5 F at 1.93–2.08 Å
F ×2 at 0.3442 0.0025 0.7028; neighbours 1 Zn at 1.93 Å, 1 V at 2.04 Å
F ×2 at 0.2834 0.6417 0.1473; neighbours 1 Zn at 2.06 Å, 2 V at 2.09 Å
F ×2 at 0.1902 0.1743 0.1928; neighbours 1 Zn at 1.99 Å, 2 V at 2.07 Å
F ×2 at 0.2689 0.5154 0.6590; neighbours 2 Zn at 2.00–2.08 Å, 1 V at 2.10 Å
Volume 72.6 Å³ per formula unit, formation energy -2.724 eV/atom

Ba2Cu2HgLaO7
Space group P4/mmm (No. 123), 13 atoms in the conventional cell
Cell: a = 3.892 Å, c = 12.590 Å
Ba ×2 at 0.0000 0.0000 0.2031; neighbours 9 O at 2.56–2.91 Å
La ×1 at 0.0000 0.0000 0.5000; neighbours 8 O at 2.50 Å
Cu ×2 at 0.5000 0.5000 0.3580; neighbours 5 O at 1.96–2.45 Å
Hg ×1 at 0.5000 0.5000 0.0000; neighbours 6 O at 2.05–2.75 Å
O ×2 at 0.5000 0.5000 0.1630; neighbours 1 Hg at 2.05 Å, 1 Cu at 2.45 Å, 4 Ba at 2.80 Å
O ×4 at 0.5000 0.0000 0.3754; neighbours 2 Cu at 1.96 Å, 2 La at 2.50 Å, 2 Ba at 2.91 Å
O ×1 at 0.0000 0.0000 0.0000; neighbours 2 Ba at 2.56 Å, 4 Hg at 2.75 Å
Volume 190.7 Å³ per formula unit, formation energy -1.969 eV/atom